Crystal structures of Li4MnFe3B4O12 (computed, from a machine-learned potential, ±4 kcal/mol)

a) P1, 231.6 Å³ per formula unit, energy above the lowest 0.0 kcal/mol; a = 5.140 Å, b = 5.151 Å, c = 10.088 Å, α = 90.8 °, β = 90.5 °, γ = 119.9 °
   Li: 4 O at 1.87–2.05 Å
   Mn: 5 O at 2.05–2.25 Å
   Fe: 5 O at 1.96–2.23 Å
   B: 3 O at 1.37–1.39 Å
   O: 1 B at 1.37–1.39 Å, 1 to 2 Li at 1.87–2.05 Å, 0 to 2 Fe at 1.96–2.23 Å, 0 to 1 Mn at 2.05–2.25 Å

b) P-1, 235.0 Å³ per formula unit, energy above the lowest 2.8 kcal/mol; a = 5.162 Å, b = 5.831 Å, c = 15.825 Å, α = 80.7 °, β = 89.2 °, γ = 89.2 °
   Li: 4 O at 1.89–2.02 Å
   Mn: 5 O at 2.05–2.31 Å
   Fe: 5 O at 1.97–2.32 Å
   B: 3 O at 1.36–1.39 Å
   O: 1 B at 1.36–1.39 Å, 1 to 2 Li at 1.89–2.02 Å, 0 to 2 Fe at 1.97–2.32 Å, 0 to 1 Mn at 2.05–2.31 Å

c) P1, 231.6 Å³ per formula unit, energy above the lowest 0.3 kcal/mol; a = 5.157 Å, b = 8.910 Å, c = 10.086 Å, α = 88.9 °, β = 89.2 °, γ = 89.9 °
   Li: 4 O at 1.85–2.06 Å
   Mn: 5 O at 2.04–2.23 Å
   Fe: 5 O at 1.96–2.25 Å
   B: 3 O at 1.37–1.39 Å
   O: 1 B at 1.37–1.39 Å, 1 to 2 Li at 1.85–2.06 Å, 0 to 2 Fe at 1.96–2.25 Å, 0 to 2 Mn at 2.04–2.23 Å

d) P1, 235.1 Å³ per formula unit, energy above the lowest 2.9 kcal/mol; a = 5.081 Å, b = 5.161 Å, c = 10.637 Å, α = 76.5 °, β = 78.2 °, γ = 60.6 °
   Li: 4 O at 1.89–2.02 Å
   Mn: 5 O at 2.05–2.35 Å
   Fe: 5 O at 1.97–2.33 Å
   B: 3 O at 1.36–1.39 Å
   O: 1 B at 1.36–1.39 Å, 1 to 2 Li at 1.89–2.02 Å, 0 to 1 Mn at 2.05–2.35 Å, 0 to 2 Fe at 1.97–2.33 Å

---

Relaxed crystal structures (±1.2 kcal/mol per atom)

### LiFe2B2O6
Space group P-1 (No. 2), 44 atoms in the conventional cell
Cell: a = 5.161 Å, b = 8.889 Å, c = 11.127 Å, α = 66.65 °, β = 76.61 °, γ = 88.67 °
Li ×2 at 0.5138 0.4913 0.8532; neighbours 4 O at 1.88–2.08 Å
Li ×2 at 0.2150 0.2166 0.4020; neighbours 4 O at 1.90–2.05 Å
Fe ×2 at 0.7131 0.4227 0.3743; neighbours 5 O at 1.94–2.23 Å
Fe ×2 at 0.5036 0.8204 0.8698; neighbours 5 O at 1.95–2.21 Å
Fe ×2 at 0.9852 0.2975 0.8856; neighbours 5 O at 1.83–2.03 Å
Fe ×2 at 0.2356 0.8879 0.3734; neighbours 5 O at 1.89–2.13 Å
B ×2 at 0.7268 0.0631 0.3836; neighbours 3 O at 1.36–1.40 Å
B ×2 at 0.4850 0.1490 0.8728; neighbours 3 O at 1.34–1.40 Å
B ×2 at 0.2142 0.5650 0.3644; neighbours 3 O at 1.36–1.38 Å
B ×2 at 0.9952 0.6348 0.8774; neighbours 3 O at 1.36–1.40 Å
O ×2 at 0.7348 0.6433 0.8705; neighbours 1 B at 1.36 Å, 1 Li at 1.88 Å, 1 Fe at 1.95 Å
O ×2 at 0.6457 0.0515 0.8211; neighbours 1 B at 1.38 Å, 2 Fe at 1.96–2.01 Å
O ×2 at 0.6004 0.2542 0.9147; neighbours 1 B at 1.40 Å, 2 Fe at 1.96–2.15 Å, 1 Li at 2.02 Å
O ×2 at 0.6514 0.5649 0.6461; neighbours 1 B at 1.36 Å, 2 Li at 1.90–2.08 Å, 1 Fe at 1.94 Å
O ×2 at 0.6937 0.3400 0.5795; neighbours 1 B at 1.38 Å, 2 Fe at 1.93–2.08 Å
O ×2 at 0.5184 0.9263 0.6517; neighbours 1 B at 1.40 Å, 2 Fe at 2.00–2.21 Å, 1 Li at 2.00 Å
O ×2 at 0.2211 0.1409 0.8842; neighbours 1 B at 1.34 Å, 1 Fe at 1.83 Å
O ×2 at 0.1471 0.5174 0.8455; neighbours 1 B at 1.40 Å, 1 Li at 1.92 Å, 2 Fe at 1.98–2.23 Å
O ×2 at 0.1160 0.7363 0.9185; neighbours 1 B at 1.38 Å, 2 Fe at 2.02 Å
O ×2 at 0.1292 0.0703 0.6035; neighbours 1 B at 1.36 Å, 1 Fe at 1.89 Å, 1 Li at 2.04 Å
O ×2 at 0.1849 0.8139 0.5850; neighbours 1 B at 1.39 Å, 1 Li at 2.05 Å, 2 Fe at 2.05–2.13 Å
O ×2 at 0.0107 0.3949 0.6838; neighbours 1 B at 1.37 Å, 2 Fe at 1.98–2.03 Å
Volume 113.6 Å³ per formula unit, formation energy -553 kcal/mol

### TmCu2In
Space group Fm-3m (No. 225), 16 atoms in the conventional cell
Cell: a = 6.505 Å
Tm ×4 at 0.0000 0.0000 0.0000; neighbours 8 Cu at 2.82 Å, 6 In at 3.25 Å, 12 Tm at 4.60 Å
In ×4 at 0.0000 0.5000 0.0000; neighbours 8 Cu at 2.82 Å, 6 Tm at 3.25 Å
Cu ×8 at 0.7500 0.7500 0.2500; neighbours 4 Tm at 2.82 Å, 4 In at 2.82 Å, 6 Cu at 3.25 Å
Volume 68.8 Å³ per formula unit, formation energy -38 kcal/mol
Same arrangement of atoms: BaHf2As, ThRu2Sn, MgNdAg2, PmHoRh2

### Ca2IrN3
Space group P2_1/c (No. 14), 24 atoms in the conventional cell
Cell: a = 6.019 Å, b = 13.096 Å, c = 5.030 Å, β = 114.49 °
Ca ×4 at 0.6094 0.3711 0.5547; neighbours 5 N at 2.45–2.59 Å
Ca ×4 at 0.2256 0.4425 0.8662; neighbours 6 N at 2.32–2.72 Å
Ir ×4 at 0.9672 0.1616 0.7525; neighbours 4 N at 1.86–2.03 Å
N ×4 at 0.1964 0.0515 0.8497; neighbours 1 Ir at 1.91 Å, 5 Ca at 2.48–2.72 Å
N ×4 at 0.6335 0.1212 0.5716; neighbours 1 Ir at 1.90 Å, 4 Ca at 2.39–2.55 Å
N ×4 at 0.0087 0.2952 0.6584; neighbours 2 Ir at 1.86–2.03 Å, 2 Ca at 2.32–2.45 Å
Volume 90.2 Å³ per formula unit, formation energy -38 kcal/mol

### Sr3ZrN3
Space group P6_3/m (No. 176), 14 atoms in the conventional cell
Cell: a = 8.110 Å, c = 5.334 Å
Sr ×6 at 0.8968 0.6585 0.2500; neighbours 4 N at 2.55–2.69 Å
Zr ×2 at 0.6667 0.3333 0.7500; neighbours 3 N at 2.05 Å
N ×6 at 0.8732 0.6158 0.7500; neighbours 1 Zr at 2.05 Å, 4 Sr at 2.55–2.69 Å
Volume 151.9 Å³ per formula unit, formation energy -139 kcal/mol

### LiMg6Cd
Space group Amm2 (No. 38), 16 atoms in the conventional cell
Cell: a = 5.020 Å, b = 6.313 Å, c = 10.888 Å
Li ×2 at 0.5000 0.5000 0.3331; neighbours 10 Mg at 3.09–3.17 Å, 2 Cd at 3.16 Å
Mg ×4 at 0.5000 0.7478 0.0845; neighbours 8 Mg at 3.09–3.18 Å, 2 Li at 3.13–3.17 Å, 2 Cd at 3.14 Å
Mg ×4 at 0.0000 0.7511 0.9142; neighbours 2 Li at 3.09 Å, 2 Cd at 3.09 Å, 8 Mg at 3.11–3.19 Å
Mg ×2 at 0.0000 0.5000 0.1682; neighbours 2 Li at 3.09 Å, 10 Mg at 3.09–3.19 Å
Mg ×2 at 0.0000 0.5000 0.6671; neighbours 2 Cd at 3.10 Å, 10 Mg at 3.11–3.17 Å
Cd ×2 at 0.5000 0.5000 0.8344; neighbours 10 Mg at 3.09–3.15 Å, 2 Li at 3.16 Å
Volume 172.5 Å³ per formula unit, formation energy -9 kcal/mol

### Ba3YB3O9
Space group P6_3cm (No. 185), 96 atoms in the conventional cell
Cell: a = 9.384 Å, c = 17.545 Å
Ba ×4 at 0.6667 0.3333 0.7746; neighbours 9 O at 2.75–3.00 Å
Ba ×6 at 0.6546 0.6546 0.6312; neighbours 9 O at 2.64–2.91 Å
Ba ×2 at 0.0000 0.0000 0.2205; neighbours 9 O at 2.76–2.90 Å
Ba ×6 at 0.3206 0.0000 0.8697; neighbours 9 O at 2.69–2.88 Å
Y ×2 at 0.0000 0.0000 0.5033; neighbours 6 O at 2.23 Å
Y ×4 at 0.3333 0.6667 0.4978; neighbours 6 O at 2.21–2.26 Å
B ×6 at 0.6595 0.0000 0.9198; neighbours 3 O at 1.38 Å
B ×6 at 0.6672 0.0000 0.7497; neighbours 3 O at 1.38 Å
B ×6 at 0.6738 0.0000 0.5769; neighbours 3 O at 1.38 Å
O ×12 at 0.6671 0.8146 0.2503; neighbours 1 B at 1.38 Å, 4 Ba at 2.69–2.76 Å
O ×6 at 0.8058 0.8058 0.4300; neighbours 1 B at 1.38 Å, 1 Y at 2.23 Å, 2 Ba at 2.83 Å
O ×12 at 0.1472 0.4866 0.4145; neighbours 1 B at 1.38 Å, 1 Y at 2.26 Å, 3 Ba at 2.87–3.00 Å
O ×6 at 0.1805 0.0000 0.0866; neighbours 1 B at 1.38 Å, 1 Y at 2.24 Å, 3 Ba at 2.90–2.91 Å
O ×12 at 0.4726 0.1466 0.0720; neighbours 1 B at 1.38 Å, 1 Y at 2.21 Å, 2 Ba at 2.86 Å
O ×6 at 0.4804 0.0000 0.2495; neighbours 1 B at 1.38 Å, 4 Ba at 2.64–2.82 Å
Volume 223.0 Å³ per formula unit, formation energy -1211 kcal/mol
Same arrangement of atoms: Ba3LuB3O9, Ba3HoB3O9, Ba3ErB3O9, Ba3TmB3O9

---

Relaxed crystal structures (±0.05 eV per atom)

Li3FeB4O9
Space group P2_1/m (No. 11), 34 atoms in the conventional cell
Cell: a = 5.590 Å, b = 8.574 Å, c = 6.658 Å, β = 101.88 °
Li ×4 at 0.7750 0.4376 0.8420; neighbours 4 O at 1.96–2.41 Å
Li ×2 at 0.5734 0.7500 0.5345; neighbours 4 O at 1.87–2.08 Å
Fe ×2 at 0.7373 0.7500 0.1182; neighbours 4 O at 1.84–1.88 Å
B ×2 at 0.9700 0.7500 0.7702; neighbours 4 O at 1.44–1.51 Å
B ×2 at 0.8752 0.2500 0.5367; neighbours 4 O at 1.43–1.49 Å
B ×4 at 0.7268 0.4525 0.2777; neighbours 3 O at 1.37–1.39 Å
O ×4 at 0.8801 0.1063 0.1558; neighbours 2 B at 1.39–1.51 Å, 2 Li at 2.09–2.41 Å
O ×2 at 0.9113 0.7500 0.5494; neighbours 2 B at 1.43 Å, 1 Li at 1.87 Å
O ×2 at 0.9298 0.2500 0.7580; neighbours 1 B at 1.44 Å, 1 Fe at 1.87 Å, 2 Li at 1.96 Å
O ×4 at 0.7178 0.3880 0.4636; neighbours 2 B at 1.37–1.49 Å, 1 Li at 2.01 Å
O ×2 at 0.7449 0.7500 0.8427; neighbours 1 B at 1.44 Å, 1 Fe at 1.84 Å, 1 Li at 2.08 Å
O ×4 at 0.5814 0.9223 0.2083; neighbours 1 B at 1.37 Å, 1 Fe at 1.88 Å, 1 Li at 1.96 Å
Volume 156.1 Å³ per formula unit, formation energy −42.69 eV per formula unit

LiCa2InGe2
Space group Pnma (No. 62), 24 atoms in the conventional cell
Cell: a = 7.185 Å, b = 4.411 Å, c = 16.756 Å
Li ×4 at 0.4866 0.2500 0.0678; neighbours 4 Ge at 2.69–2.81 Å, 1 In at 2.93 Å, 2 Li at 3.17 Å, 5 Ca at 3.24–3.38 Å
Ca ×4 at 0.6573 0.7500 0.4377; neighbours 5 Ge at 3.07–3.16 Å, 3 Li at 3.24–3.36 Å, 3 In at 3.51–3.61 Å, 4 Ca at 3.67–3.79 Å
Ca ×4 at 0.4898 0.2500 0.7794; neighbours 5 Ge at 3.06–3.11 Å, 4 In at 3.29–3.43 Å, 2 Li at 3.38 Å, 4 Ca at 3.67–3.79 Å
In ×4 at 0.8415 0.2500 0.1534; neighbours 4 Ge at 2.79–2.82 Å, 1 Li at 2.93 Å, 7 Ca at 3.29–3.61 Å
Ge ×4 at 0.7240 0.2500 0.3138; neighbours 1 Li at 2.74 Å, 2 In at 2.80 Å, 6 Ca at 3.07–3.11 Å
Ge ×4 at 0.7720 0.2500 0.5635; neighbours 3 Li at 2.69–2.81 Å, 2 In at 2.79 Å, 4 Ca at 3.06–3.16 Å
Volume 132.8 Å³ per formula unit, formation energy −3.69 eV per formula unit

BaSrInNbO6
Space group F-43m (No. 216), 40 atoms in the conventional cell
Cell: a = 8.191 Å
Ba ×4 at 0.2500 0.7500 0.2500; neighbours 12 O at 2.90 Å
Sr ×4 at 0.2500 0.7500 0.7500; neighbours 12 O at 2.90 Å
Nb ×4 at 0.5000 0.5000 0.5000; neighbours 6 O at 1.97 Å
In ×4 at 0.5000 0.0000 0.5000; neighbours 6 O at 2.12 Å
O ×24 at 0.2407 0.0000 0.5000; neighbours 1 Nb at 1.97 Å, 1 In at 2.12 Å, 2 Ba at 2.90 Å, 2 Sr at 2.90 Å
Volume 137.4 Å³ per formula unit, formation energy −29.33 eV per formula unit

---

Relaxed crystal structures (±0.05 eV/atom)

### Li5Mn2FeB4O12
Space group Pc (No. 7), 48 atoms in the conventional cell
Cell: a = 5.176 Å, b = 8.997 Å, c = 10.982 Å, β = 116.92 °
Li ×2; neighbours 4 O at 1.91–2.15 Å
Li ×2; neighbours 5 O at 1.99–2.23 Å
Li ×2; neighbours 4 O at 1.89–2.13 Å
Li ×2; neighbours 5 O at 1.98–2.14 Å
Li ×2; neighbours 4 O at 1.83–2.36 Å
Mn ×2; neighbours 5 O at 2.04–2.27 Å
Mn ×2; neighbours 5 O at 2.02–2.21 Å
Fe ×2; neighbours 5 O at 1.89–2.11 Å
B ×2; neighbours 3 O at 1.36–1.42 Å
B ×2; neighbours 3 O at 1.36–1.41 Å
B ×2; neighbours 3 O at 1.35–1.40 Å
B ×2; neighbours 3 O at 1.36–1.40 Å
O ×2; neighbours 1 B at 1.37 Å, 2 Li at 1.91–1.98 Å, 1 Mn at 2.12 Å
O ×2; neighbours 1 B at 1.40 Å, 1 Fe at 1.92 Å, 1 Mn at 2.11 Å, 1 Li at 2.14 Å
O ×2; neighbours 1 B at 1.39 Å, 1 Fe at 1.91 Å, 2 Li at 2.14 Å
O ×2; neighbours 1 B at 1.35 Å, 2 Li at 1.90–2.16 Å, 1 Mn at 2.07 Å
O ×2; neighbours 1 B at 1.40 Å, 1 Fe at 1.89 Å, 1 Li at 2.05 Å, 1 Mn at 2.27 Å
O ×2; neighbours 1 B at 1.36 Å, 2 Li at 1.83–2.13 Å, 1 Mn at 2.02 Å
O ×2; neighbours 1 B at 1.37 Å, 2 Li at 1.91–2.14 Å, 1 Mn at 2.05 Å
O ×2; neighbours 1 B at 1.42 Å, 3 Li at 1.96–2.36 Å, 1 Fe at 2.02 Å
O ×2; neighbours 1 B at 1.41 Å, 1 Li at 1.96 Å, 1 Mn at 2.07 Å, 1 Fe at 2.11 Å
O ×2; neighbours 1 B at 1.36 Å, 2 Li at 1.89–1.99 Å, 1 Mn at 2.21 Å
O ×2; neighbours 1 B at 1.38 Å, 2 Li at 1.93–1.99 Å, 1 Mn at 2.13 Å
O ×2; neighbours 1 B at 1.36 Å, 2 Li at 1.90–2.10 Å, 1 Mn at 2.04 Å
Volume 228.0 Å³ per formula unit, formation energy -2.432 eV/atom

---

### Mn2Cu3Al
Space group R-3m (No. 166), 18 atoms in the conventional cell
Cell: a = 4.895 Å, c = 11.884 Å
Mn ×6; neighbours 9 Cu at 2.86 Å, 3 Al at 2.87 Å, 4 Mn at 2.96–3.00 Å
Al ×3; neighbours 6 Cu at 2.43 Å, 6 Mn at 2.87 Å
Cu ×9; neighbours 2 Al at 2.43 Å, 4 Cu at 2.45 Å, 6 Mn at 2.86 Å
Volume 82.2 Å³ per formula unit, formation energy -0.084 eV/atom
Same arrangement of atoms: Li2Cu3Zn, Tb2Co3Ni, Y2Ru3Co, Be3Ti2Ga

---

### RbV5S8
Space group C2/m (No. 12), 28 atoms in the conventional cell
Cell: a = 17.481 Å, b = 3.297 Å, c = 8.520 Å, β = 104.00 °
Rb ×2; neighbours 10 S at 3.22–3.31 Å
V ×2; neighbours 6 S at 2.39 Å
V ×4; neighbours 6 S at 2.28–2.50 Å
V ×4; neighbours 6 S at 2.27–2.57 Å
S ×4; neighbours 3 V at 2.28–2.35 Å, 2 Rb at 3.27 Å
S ×4; neighbours 5 V at 2.47–2.57 Å
S ×4; neighbours 3 V at 2.31–2.40 Å, 2 Rb at 3.22 Å
S ×4; neighbours 4 V at 2.27–2.49 Å, 1 Rb at 3.31 Å
Volume 238.2 Å³ per formula unit, formation energy -1.176 eV/atom

---

### Li3La2B3O9
Space group P2_1/c (No. 14), 68 atoms in the conventional cell
Cell: a = 5.841 Å, b = 14.203 Å, c = 9.427 Å, β = 113.21 °
Li ×4; neighbours 4 O at 1.95–2.16 Å
Li ×4; neighbours 4 O at 1.91–2.10 Å
Li ×4; neighbours 5 O at 1.98–2.41 Å
La ×4; neighbours 9 O at 2.46–2.77 Å
La ×4; neighbours 9 O at 2.46–2.87 Å
B ×4; neighbours 3 O at 1.38 Å
B ×4; neighbours 3 O at 1.37 Å
B ×4; neighbours 3 O at 1.37 Å
O ×4; neighbours 1 B at 1.38 Å, 3 Li at 1.97–2.24 Å, 2 La at 2.77–2.87 Å
O ×4; neighbours 1 B at 1.38 Å, 3 La at 2.49–2.58 Å
O ×4; neighbours 1 B at 1.37 Å, 2 Li at 1.91–1.96 Å, 1 La at 2.46 Å
O ×4; neighbours 1 B at 1.38 Å, 1 Li at 1.95 Å, 2 La at 2.46–2.49 Å
O ×4; neighbours 1 B at 1.38 Å, 1 Li at 1.99 Å, 2 La at 2.46–2.59 Å
O ×4; neighbours 1 B at 1.38 Å, 2 Li at 2.10–2.41 Å, 2 La at 2.54–2.59 Å
O ×4; neighbours 1 B at 1.38 Å, 1 Li at 1.98 Å, 2 La at 2.52 Å
O ×4; neighbours 1 B at 1.37 Å, 2 Li at 2.07–2.25 Å, 2 La at 2.62–2.70 Å
O ×4; neighbours 1 B at 1.38 Å, 1 Li at 1.91 Å, 2 La at 2.51–2.59 Å
Volume 179.7 Å³ per formula unit, formation energy -3.055 eV/atom

---

### Y2AgGa
Space group Fm-3m (No. 225), 16 atoms in the conventional cell
Cell: a = 7.171 Å
Y ×8; neighbours 4 Ag at 3.11 Å, 4 Ga at 3.11 Å, 6 Y at 3.59 Å
Ga ×4; neighbours 8 Y at 3.11 Å
Ag ×4; neighbours 8 Y at 3.11 Å
Volume 92.2 Å³ per formula unit, formation energy -0.512 eV/atom
Same arrangement of atoms: Tm2NiPt, Y2PtZn, Y2PdZn, Sm2ZnIn

---

### Li9Mn7P12O48
Space group P1 (No. 1), 76 atoms in the conventional cell
Cell: a = 8.157 Å, b = 8.396 Å, c = 11.679 Å, α = 90.27 °, β = 91.47 °, γ = 90.40 °
Li: neighbours 4 to 6 O at 1.85–2.46 Å
Mn: neighbours 6 O at 1.80–2.22 Å
P: neighbours 4 O at 1.47–1.57 Å
O: neighbours 1 P at 1.47–1.57 Å, 0 to 1 Mn at 1.80–2.22 Å, 0 to 3 Li at 1.85–2.46 Å
Volume 799.6 Å³ per formula unit, formation energy -2.344 eV/atom

---

Isostructural R3FeB7, R = Tb, Dy, Ho and Er, Cmcm (No. 63) (±0.05 eV per atom)

Tb3FeB7: a 3.411 Å; b 15.744 Å; c 9.297 Å; volume per formula unit 124.8 Å³; R–B distance 2.61 Å; energy of formation -6.77 eV per formula unit. Dy3FeB7: a 3.393 Å; b 15.653 Å; c 9.256 Å; volume per formula unit 122.9 Å³; R–B distance 2.60 Å; energy of formation -7.12 eV per formula unit. Ho3FeB7: a 3.381 Å; b 15.568 Å; c 9.221 Å; volume per formula unit 121.3 Å³; R–B distance 2.59 Å; energy of formation -7.41 eV per formula unit. Er3FeB7: a 3.370 Å; b 15.489 Å; c 9.189 Å; volume per formula unit 119.9 Å³; R–B distance 2.58 Å; energy of formation -7.64 eV per formula unit.